Relaxed crystal structure (computed, ±0.03 eV per atom)

Mg6CoCrO8
Space group P4/mmm (No. 123), 16 atoms in the conventional cell
Cell: a = 4.222 Å, c = 8.372 Å
Mg ×1 at 0.5000 0.5000 0.5000
Mg ×1 at 0.0000 0.0000 0.5000
Mg ×4 at 0.0000 0.5000 0.7504
Cr ×1 at 0.0000 0.0000 0.0000
Co ×1 at 0.5000 0.5000 0.0000
O ×2 at 0.5000 0.5000 0.7452
O ×2 at 0.0000 0.0000 0.7513
O ×2 at 0.0000 0.5000 0.0000
O ×2 at 0.0000 0.5000 0.5000
Volume 149.3 Å³ per formula unit, formation energy -43.14 eV per formula unit
Same arrangement of atoms: SrMg6VO8, SrMg6HfO8, Mg6YMnO8, SrMg6NbO8


Relaxed crystal structure (±0.05 eV per atom)

CeZr3Mn8
Space group P3m1 (No. 156), 12 atoms in the conventional cell
Cell: a = 5.081 Å, c = 8.314 Å
Ce ×1; neighbours 12 Mn at 2.98–3.02 Å, 4 Zr at 3.12–3.14 Å, 6 Ce at 5.08 Å
Zr ×1; neighbours 12 Mn at 2.98–3.06 Å, 1 Zr at 3.07 Å, 3 Ce at 3.12 Å
Zr ×1; neighbours 12 Mn at 2.93–2.98 Å, 4 Zr at 3.07–3.11 Å
Zr ×1; neighbours 12 Mn at 2.91–2.98 Å, 3 Zr at 3.11 Å, 1 Ce at 3.14 Å
Mn ×1; neighbours 6 Mn at 2.58–2.63 Å, 3 Zr at 2.98 Å, 3 Ce at 2.98 Å
Mn ×1; neighbours 6 Mn at 2.49–2.52 Å, 6 Zr at 2.98 Å
Mn ×3; neighbours 6 Mn at 2.50–2.63 Å, 4 Zr at 2.93–3.06 Å, 2 Ce at 3.02 Å
Mn ×3; neighbours 6 Mn at 2.49–2.58 Å, 5 Zr at 2.91–2.99 Å, 1 Ce at 3.02 Å
Volume 185.9 Å³ per formula unit, formation energy -1.41 eV per formula unit